# Crystal structures (computed, ±0.03 eV/atom)

Li4CoNi3O8
Space group C2/m (No. 12), 32 atoms in the conventional cell
Cell: a = 10.044 Å, b = 5.552 Å, c = 5.665 Å, β = 124.20 °
Li ×2 at 0.5000 0.0000 0.0000
Li ×4 at 0.7500 0.2500 0.5000
Li ×2 at 0.0000 0.0000 0.0000
Co ×2 at 0.5000 0.5000 0.5000
Ni ×4 at 0.7500 0.2500 0.0000
Ni ×2 at 0.0000 0.5000 0.5000
O ×4 at 0.7297 0.5000 0.7469
O ×8 at 0.5003 0.2460 0.2715
O ×4 at 0.7519 0.0000 0.7800
Volume 130.6 Å³ per formula unit, formation energy -1.606 eV/atom

Li2Co3NiO8
Space group P4_332 (No. 212), 56 atoms in the conventional cell
Cell: a = 7.938 Å
Li ×8 at 0.4997 0.4997 0.4997
Co ×12 at 0.6251 0.6249 0.1250
Ni ×4 at 0.6250 0.3750 0.8750
O ×24 at 0.6124 0.6109 0.8882
O ×8 at 0.6116 0.1116 0.3884
Volume 125.1 Å³ per formula unit, formation energy -1.461 eV/atom
Same arrangement of atoms: Li2Cr3BiO8, Li2Mn3SbO8, Li2Cu3MnO8, Li2Co3TiO8


# Crystal structures (±0.7 kcal/mol per atom)

Li10CoNi9O20
Space group P2/m (No. 10), 40 atoms in the conventional cell
Cell: a = 5.664 Å, b = 2.767 Å, c = 21.186 Å, β = 97.45 °
Li ×2 at 0.7933 0.5000 0.0972; neighbours 6 O at 2.03–2.13 Å
Li ×2 at 0.0990 0.0000 0.2008; neighbours 6 O at 2.06–2.30 Å
Li ×2 at 0.3986 0.5000 0.2994; neighbours 6 O at 2.07–2.13 Å
Li ×2 at 0.6989 0.0000 0.3996; neighbours 6 O at 2.08–2.12 Å
Li ×1 at 0.0000 0.5000 0.5000; neighbours 6 O at 2.08–2.12 Å
Li ×1 at 0.5000 0.0000 0.0000; neighbours 6 O at 2.07–2.10 Å
Co ×1 at 0.0000 0.0000 0.0000; neighbours 6 O at 1.90–1.92 Å
Ni ×2 at 0.2985 0.5000 0.0968; neighbours 6 O at 1.88–2.13 Å
Ni ×2 at 0.5959 0.0000 0.1983; neighbours 6 O at 1.89–2.11 Å
Ni ×2 at 0.8972 0.5000 0.2991; neighbours 6 O at 1.89–2.12 Å
Ni ×2 at 0.1987 0.0000 0.3996; neighbours 6 O at 1.89–2.11 Å
Ni ×1 at 0.5000 0.5000 0.5000; neighbours 6 O at 1.89–2.11 Å
O ×2 at 0.2289 0.5000 0.9990; neighbours 2 Co at 1.90 Å, 3 Li at 2.03–2.07 Å, 1 Ni at 2.06 Å
O ×2 at 0.5251 0.0000 0.0996; neighbours 3 Ni at 1.88–2.08 Å, 3 Li at 2.06–2.10 Å
O ×2 at 0.3674 0.5000 0.1980; neighbours 3 Ni at 1.89–2.13 Å, 3 Li at 2.06–2.13 Å
O ×2 at 0.0680 0.0000 0.0914; neighbours 2 Ni at 1.90 Å, 1 Co at 1.92 Å, 3 Li at 2.10–2.30 Å
O ×2 at 0.6707 0.0000 0.2987; neighbours 3 Ni at 1.89–2.11 Å, 3 Li at 2.07–2.12 Å
O ×2 at 0.8238 0.5000 0.1984; neighbours 3 Ni at 1.89–2.12 Å, 3 Li at 2.08–2.13 Å
O ×2 at 0.4252 0.5000 0.3997; neighbours 3 Ni at 1.89–2.11 Å, 3 Li at 2.08–2.11 Å
O ×2 at 0.1238 0.0000 0.2992; neighbours 3 Ni at 1.89–2.11 Å, 3 Li at 2.07 Å
O ×2 at 0.9721 0.5000 0.3993; neighbours 3 Ni at 1.89–2.11 Å, 3 Li at 2.08–2.12 Å
O ×2 at 0.7265 0.0000 0.5002; neighbours 3 Ni at 1.89–2.11 Å, 3 Li at 2.08–2.12 Å
Volume 329.3 Å³ per formula unit, formation energy -1451 kcal/mol

Li5Co3Ni2O10
Space group P-1 (No. 2), 20 atoms in the conventional cell
Cell: a = 4.843 Å, b = 4.964 Å, c = 7.464 Å, α = 106.42 °, β = 102.70 °, γ = 101.68 °
Li ×1 at 0.5000 0.5000 0.5000; neighbours 6 O at 1.98–2.12 Å
Li ×2 at 0.2101 0.9253 0.4175; neighbours 6 O at 1.95–2.38 Å
Li ×2 at 0.3886 0.2831 0.7725; neighbours 6 O at 1.95–2.33 Å
Co ×1 at 0.0000 0.5000 0.0000; neighbours 6 O at 1.91–1.94 Å
Co ×2 at 0.7000 0.8977 0.8998; neighbours 6 O at 1.88–1.97 Å
Ni ×2 at 0.1001 0.6949 0.6933; neighbours 6 O at 1.85–2.27 Å
O ×2 at 0.0410 0.1217 0.8722; neighbours 3 Co at 1.88–1.92 Å, 2 Li at 2.09–2.16 Å, 1 Ni at 2.27 Å
O ×2 at 0.3305 0.7275 0.9481; neighbours 1 Ni at 1.93 Å, 3 Co at 1.94–1.97 Å, 2 Li at 2.25–2.33 Å
O ×2 at 0.1304 0.3052 0.5406; neighbours 2 Ni at 1.85–2.00 Å, 4 Li at 1.95–2.01 Å
O ×2 at 0.2310 0.4596 0.2288; neighbours 2 Co at 1.90 Å, 1 Ni at 1.91 Å, 3 Li at 2.02–2.38 Å
O ×2 at 0.4476 0.8993 0.6677; neighbours 1 Ni at 1.86 Å, 1 Co at 1.89 Å, 4 Li at 1.95–2.12 Å
Volume 161.1 Å³ per formula unit, formation energy -746 kcal/mol

Li4Co3Ni3O12
Space group P-1 (No. 2), 22 atoms in the conventional cell
Cell: a = 5.602 Å, b = 5.797 Å, c = 6.373 Å, α = 74.41 °, β = 77.73 °, γ = 89.57 °
Li ×2 at 0.7176 0.6413 0.8609; neighbours 6 O at 1.91–2.44 Å
Li ×1 at 0.0000 0.0000 0.5000; neighbours 6 O at 2.00–2.16 Å
Li ×1 at 0.5000 0.0000 0.5000; neighbours 6 O at 2.09–2.16 Å
Co ×2 at 0.6649 0.1675 0.8366; neighbours 6 O at 1.88–1.91 Å
Co ×1 at 0.0000 0.5000 0.5000; neighbours 6 O at 1.88–1.91 Å
Ni ×2 at 0.1646 0.1639 0.8318; neighbours 6 O at 1.87–1.90 Å
Ni ×1 at 0.5000 0.5000 0.5000; neighbours 6 O at 1.87–2.05 Å
O ×2 at 0.0785 0.6133 0.1864; neighbours 1 Ni at 1.87 Å, 2 Co at 1.88 Å, 1 Li at 1.91 Å
O ×2 at 0.7415 0.2760 0.5222; neighbours 1 Ni at 1.87 Å, 2 Co at 1.89–1.91 Å, 2 Li at 2.16 Å
O ×2 at 0.9081 0.9408 0.8532; neighbours 1 Co at 1.89 Å, 2 Ni at 1.89 Å, 2 Li at 2.03–2.13 Å
O ×2 at 0.5859 0.6138 0.1799; neighbours 2 Ni at 1.88–1.92 Å, 1 Co at 1.89 Å, 2 Li at 1.97–2.36 Å
O ×2 at 0.2301 0.2537 0.5178; neighbours 2 Ni at 1.88–2.05 Å, 1 Co at 1.91 Å, 3 Li at 2.00–2.28 Å
O ×2 at 0.4146 0.9458 0.8460; neighbours 1 Ni at 1.88 Å, 2 Co at 1.89–1.91 Å, 2 Li at 2.09–2.44 Å
Volume 194.5 Å³ per formula unit, formation energy -746 kcal/mol

Li4Co2Ni3O10
Space group P2 (No. 3), 38 atoms in the conventional cell
Cell: a = 5.738 Å, b = 2.839 Å, c = 20.167 Å, β = 95.94 °
Li ×1 at 0.0000 0.9952 0.0000; neighbours 6 O at 2.14–2.21 Å
Li ×2 at 0.6530 0.9918 0.1840; neighbours 6 O at 1.90–2.46 Å
Li ×2 at 0.4238 0.5075 0.2990; neighbours 6 O at 1.97–2.17 Å
Li ×2 at 0.2134 0.9974 0.3999; neighbours 6 O at 1.99–2.21 Å
Li ×1 at 0.0000 0.5138 0.5000; neighbours 6 O at 2.08–2.17 Å
Co ×2 at 0.6887 0.4949 0.8989; neighbours 6 O at 1.86–1.91 Å
Co ×1 at 0.5000 0.9950 0.0000; neighbours 6 O at 1.88–1.92 Å
Co ×1 at 0.5000 0.4891 0.5000; neighbours 6 O at 1.91–1.92 Å
Ni ×2 at 0.1231 0.9898 0.2012; neighbours 6 O at 1.85–1.94 Å
Ni ×2 at 0.9195 0.5112 0.3020; neighbours 6 O at 1.87–2.07 Å
Ni ×2 at 0.7064 0.0123 0.4004; neighbours 6 O at 1.88–2.07 Å
O ×2 at 0.6527 0.4952 0.8039; neighbours 1 Co at 1.91 Å, 2 Ni at 1.91–1.94 Å, 3 Li at 2.08–2.29 Å
O ×2 at 0.4776 0.9950 0.9066; neighbours 3 Co at 1.88 Å, 1 Li at 1.90 Å
O ×2 at 0.9010 0.9948 0.8911; neighbours 1 Ni at 1.85 Å, 2 Co at 1.89 Å, 1 Li at 2.21 Å
O ×2 at 0.7201 0.4950 0.9919; neighbours 3 Co at 1.86–1.92 Å, 2 Li at 2.14 Å
O ×2 at 0.8986 0.4860 0.2083; neighbours 3 Ni at 1.88–1.94 Å, 2 Li at 2.01–2.04 Å
O ×2 at 0.6854 0.0546 0.3061; neighbours 3 Ni at 1.87–2.05 Å, 3 Li at 1.97–2.46 Å
O ×2 at 0.1556 0.9646 0.2960; neighbours 3 Ni at 1.88–2.07 Å, 3 Li at 2.01–2.17 Å
O ×2 at 0.4719 0.4681 0.4051; neighbours 2 Ni at 1.88–2.06 Å, 1 Co at 1.91 Å, 3 Li at 1.99–2.13 Å
O ×2 at 0.9436 0.5567 0.3968; neighbours 3 Ni at 1.88–2.07 Å, 3 Li at 1.99–2.21 Å
O ×2 at 0.7237 0.9884 0.4956; neighbours 1 Ni at 1.91 Å, 2 Co at 1.92 Å, 3 Li at 2.08–2.17 Å
Volume 163.4 Å³ per formula unit, formation energy -663 kcal/mol

Li6CoNi5O12
Space group P-1 (No. 2), 24 atoms in the conventional cell
Cell: a = 4.840 Å, b = 4.840 Å, c = 9.688 Å, α = 85.56 °, β = 80.44 °, γ = 62.48 °
Li ×2 at 0.7394 0.6885 0.7437; neighbours 6 O at 2.04–2.23 Å
Li ×2 at 0.6032 0.6541 0.2562; neighbours 6 O at 2.04–2.23 Å
Li ×2 at 0.9290 0.9859 0.2555; neighbours 6 O at 2.05–2.16 Å
Co ×1 at 0.0000 0.0000 0.0000; neighbours 6 O at 1.91–1.94 Å
Ni ×2 at 0.6676 0.6676 1.0000; neighbours 6 O at 1.89–2.08 Å
Ni ×2 at 0.8328 0.3337 0.4999; neighbours 6 O at 1.88–2.10 Å
Ni ×1 at 0.5000 0.0000 0.5000; neighbours 6 O at 1.88–2.10 Å
O ×2 at 0.7704 0.0259 0.6121; neighbours 3 Ni at 1.88–2.10 Å, 3 Li at 2.04–2.07 Å
O ×2 at 0.8962 0.6417 0.3878; neighbours 3 Ni at 1.89–2.10 Å, 3 Li at 2.04–2.07 Å
O ×2 at 0.9838 0.3137 0.1132; neighbours 2 Ni at 1.89–2.08 Å, 1 Co at 1.91 Å, 3 Li at 2.08–2.17 Å
O ×2 at 0.6485 0.9784 0.1132; neighbours 2 Ni at 1.89–2.08 Å, 1 Co at 1.91 Å, 3 Li at 2.08–2.17 Å
O ×2 at 0.7023 0.3324 0.8960; neighbours 2 Ni at 1.90 Å, 1 Co at 1.94 Å, 3 Li at 2.16–2.23 Å
O ×2 at 0.4384 0.6906 0.6130; neighbours 3 Ni at 1.89–2.09 Å, 3 Li at 2.05–2.08 Å
Volume 198.5 Å³ per formula unit, formation energy -864 kcal/mol

Li4Co3NiP4O16
Space group Pm (No. 6), 28 atoms in the conventional cell
Cell: a = 4.665 Å, b = 5.875 Å, c = 10.088 Å, β = 90.05 °
Li ×2 at 0.9993 0.2494 0.9992; neighbours 6 O at 2.06–2.15 Å
Li ×2 at 0.4994 0.7495 0.5018; neighbours 6 O at 2.07–2.13 Å
Co ×1 at 0.9792 0.0000 0.2788; neighbours 6 O at 2.05–2.18 Å
Co ×1 at 0.5204 0.0000 0.7769; neighbours 6 O at 2.05–2.17 Å
Co ×1 at 0.4803 0.5000 0.2227; neighbours 6 O at 2.05–2.17 Å
Ni ×1 at 0.0172 0.5000 0.7237; neighbours 6 O at 2.03–2.13 Å
P ×1 at 0.9176 0.5000 0.4085; neighbours 4 O at 1.52–1.56 Å
P ×1 at 0.5835 0.5000 0.9041; neighbours 4 O at 1.52–1.56 Å
P ×1 at 0.4164 0.0000 0.0935; neighbours 4 O at 1.52–1.55 Å
P ×1 at 0.0833 0.0000 0.5938; neighbours 4 O at 1.52–1.56 Å
O ×1 at 0.7958 0.5000 0.5500; neighbours 1 P at 1.54 Å, 1 Ni at 2.03 Å, 2 Li at 2.07 Å
O ×2 at 0.7784 0.2937 0.3364; neighbours 1 P at 1.56 Å, 2 Co at 2.05–2.17 Å, 1 Li at 2.13 Å
O ×1 at 0.7582 0.0000 0.5967; neighbours 1 P at 1.52 Å, 2 Li at 2.13 Å, 1 Co at 2.13 Å
O ×1 at 0.7416 0.0000 0.0972; neighbours 1 P at 1.52 Å, 2 Li at 2.14 Å, 1 Co at 2.14 Å
O ×2 at 0.7239 0.2935 0.8326; neighbours 1 P at 1.56 Å, 1 Co at 2.05 Å, 1 Li at 2.13 Å, 1 Ni at 2.13 Å
O ×1 at 0.7039 0.5000 0.0457; neighbours 1 P at 1.53 Å, 1 Co at 2.07 Å, 2 Li at 2.07 Å
O ×1 at 0.2937 0.0000 0.9522; neighbours 1 P at 1.54 Å, 1 Co at 2.06 Å, 2 Li at 2.06 Å
O ×2 at 0.2783 0.7931 0.1651; neighbours 1 P at 1.55 Å, 2 Co at 2.05–2.18 Å, 1 Li at 2.13 Å
O ×1 at 0.2581 0.5000 0.8992; neighbours 1 P at 1.52 Å, 1 Ni at 2.10 Å, 2 Li at 2.15 Å
O ×1 at 0.2424 0.5000 0.4039; neighbours 1 P at 1.52 Å, 2 Li at 2.13 Å, 1 Co at 2.14 Å
O ×2 at 0.2211 0.7923 0.6652; neighbours 1 P at 1.56 Å, 1 Ni at 2.05 Å, 1 Li at 2.11 Å, 1 Co at 2.17 Å
O ×1 at 0.2072 0.0000 0.4527; neighbours 1 P at 1.54 Å, 1 Co at 2.05 Å, 2 Li at 2.07 Å
Volume 276.5 Å³ per formula unit, formation energy -1495 kcal/mol